## Solid-state reactions, energies at 0 K (calculated)

SiO2 + HfO2 -> HfSiO4
Formation energies (eV): SiO2 -9.55; HfO2 -11.63; HfSiO4 -21.44.
ΔE = 1×(-21.44) − 1×(-9.55) − 1×(-11.63) = -0.26 ± 0.1 eV

CsF + AsF3 -> CsAsF4
Formation energies (eV): CsF -5.755; AsF3 -9.006; CsAsF4 -15.375.
ΔE = 1×(-15.375) − 1×(-5.755) − 1×(-9.006) ≈ -0.61 ± 0.04 eV

2 Li2O + CoO -> Li4CoO3
Formation energies (eV): Li2O -6.23; CoO -2.41; Li4CoO3 -14.57.
ΔE = 1×(-14.57) − 2×(-6.23) − 1×(-2.41) = 0.30 ± 0.13 eV


8 CeO2 + Nd2O3 = Ce8Nd2O19   70 ± 50 kJ/mol
3 GeS2 + 2 Gd2S3 = Gd4Ge3S12   0 ± 40 kJ/mol
Ga2O3 + 3 Ho2O3 = 2 Ho3GaO6   -59 ± 30 kJ/mol
2 AuF3 + CdF2 = CdAu2F8   -72 ± 8 kJ/mol
RbBr + AuBr3 = RbAuBr4   -46 ± 4 kJ/mol
3 MnF2 + 4 LiF = Li4Mn3F10   76 ± 12 kJ/mol


2 WO2 + Na2O = Na2W2O5   -0.40 ± 0.15 eV
Al2O3 + 2 Ho2O3 = Ho4Al2O9   -0.09 ± 0.2 eV
TiO2 + Sc2O3 = Sc2TiO5   0.01 ± 0.13 eV
MnS + 3 Li2S = Li6MnS4   0.10 ± 0.3 eV
5 Zn3N2 + Mg3N2 = 3 MgZn5N4   1.37 ± 1 eV
3 MnTe + CdTe = Mn3CdTe4   0.08 ± 0.2 eV
4 CdS + CoS = Cd4CoS5   0.17 ± 0.2 eV
3 Er2S3 + Sc2S3 = 2 Er3ScS6   -0.08 ± 0.5 eV


3 CsCl + NiCl2 ⟶ Cs3NiCl5   -8 ± 6 kJ/mol
3 BaO + 2 Ho2O3 ⟶ Ba3Ho4O9   -32 ± 30 kJ/mol
3 Na2O + CoO ⟶ Na6CoO4   -41 ± 18 kJ/mol
2 KCl + SbCl3 ⟶ K2SbCl5   -18 ± 6 kJ/mol
Re2O7 + 3 Eu2O3 ⟶ 2 Eu3ReO8   -209 ± 40 kJ/mol
Li2O + MnO2 ⟶ Li2MnO3   -149 ± 10 kJ/mol


3 K2S + HgS = K6HgS4
Formation energies (eV): K2S -3.7610; HgS -0.5033; K6HgS4 -12.7906.
ΔE = 1×(-12.7906) − 3×(-3.7610) − 1×(-0.5033) ≈ -1.00 ± 0.3 eV

Ga2Se3 + 3 Cs2Se = 2 Cs3GaSe3
Formation energies (eV): Ga2Se3 -3.712; Cs2Se -3.876; Cs3GaSe3 -9.220.
ΔE = 2×(-9.220) − 1×(-3.712) − 3×(-3.876) ≈ -3.10 ± 0.4 eV


2 HgO + SeO2 -> Hg2SeO4
Formation energies (kJ/mol): HgO -89.7; SeO2 -230.0; Hg2SeO4 -451.3.
ΔE = 1×(-451.3) − 2×(-89.7) − 1×(-230.0) ≈ -42 ± 20 kJ/mol

SnS + 2 CeS2 -> Ce2SnS5
Formation energies (kJ/mol): SnS -102; CeS2 -613; Ce2SnS5 -1367.
ΔE = 1×(-1367) − 1×(-102) − 2×(-613) = -39 ± 18 kJ/mol